Relaxed crystal structures (computed, ±5 kJ/mol per atom)

### Na3GaZrSiP2O12
Space group Cc (No. 9), 240 atoms in the conventional cell
Cell: a = 15.357 Å, b = 8.849 Å, c = 21.796 Å, β = 90.05 °
Na ×4 at 0.0016 0.9972 0.5030
Na ×4 at 0.3326 0.9972 0.1715
Na ×4 at 0.1560 0.5421 0.8384
Na ×4 at 0.0019 0.3616 0.7538
Na ×4 at 0.3135 0.3160 0.7619
Na ×4 at 0.3310 0.3609 0.4253
Na ×4 at 0.1523 0.7992 0.4058
Na ×4 at 0.3533 0.3247 0.0801
Na ×4 at 0.1685 0.8650 0.0911
Zr ×4 at 0.4987 0.5053 0.3536
Zr ×4 at 0.3370 0.0031 0.0216
Zr ×4 at 0.1674 0.4985 0.6868
Ga ×4 at 0.0033 0.9930 0.6460
Ga ×4 at 0.3281 0.9954 0.3151
Ga ×4 at 0.1715 0.4962 0.9817
Si ×4 at 0.1485 0.1372 0.7474
Si ×4 at 0.3292 0.6992 0.4173
Si ×4 at 0.3206 0.6420 0.0836
P ×4 at 0.3547 0.6574 0.7473
P ×4 at 0.4961 0.2077 0.7477
P ×4 at 0.1888 0.1465 0.4207
P ×4 at 0.4812 0.1306 0.4101
P ×4 at 0.0247 0.6467 0.0837
P ×4 at 0.1612 0.2074 0.0767
O ×4 at 0.4088 0.6224 0.6902
O ×4 at 0.4902 0.3120 0.6930
O ×4 at 0.1003 0.0805 0.6858
O ×4 at 0.0865 0.8876 0.3068
O ×4 at 0.0032 0.1993 0.3070
O ×4 at 0.3950 0.4213 0.3039
O ×4 at 0.2530 0.1186 0.3683
O ×4 at 0.3190 0.8094 0.3584
O ×4 at 0.4397 0.0733 0.3510
O ×4 at 0.4194 0.9008 0.9640
O ×4 at 0.3364 0.2033 0.9798
O ×4 at 0.2258 0.9157 0.9811
O ×4 at 0.0834 0.5880 0.0334
O ×4 at 0.1568 0.2892 0.0152
O ×4 at 0.2727 0.5674 0.0243
O ×4 at 0.2606 0.3888 0.6440
O ×4 at 0.1644 0.6771 0.6287
O ×4 at 0.0597 0.3997 0.6470
O ×4 at 0.4139 0.4406 0.5890
O ×4 at 0.0858 0.9026 0.5825
O ×4 at 0.0180 0.1811 0.5802
O ×4 at 0.1024 0.0609 0.4127
O ×4 at 0.4130 0.5865 0.4169
O ×4 at 0.4882 0.3056 0.4098
O ×4 at 0.2442 0.9345 0.2550
O ×4 at 0.4140 0.8894 0.2501
O ×4 at 0.3517 0.1720 0.2551
O ×4 at 0.4313 0.0831 0.0813
O ×4 at 0.2471 0.1150 0.0833
O ×4 at 0.3243 0.8251 0.0810
O ×4 at 0.0714 0.4355 0.9185
O ×4 at 0.2429 0.4090 0.9169
O ×4 at 0.1750 0.6841 0.9254
O ×4 at 0.2623 0.5910 0.7446
O ×4 at 0.0761 0.6037 0.7473
O ×4 at 0.1595 0.3233 0.7483
Volume 246.8 Å³ per formula unit, formation energy -5352 kJ/mol

---

### LiHo2Rh
Space group Fm-3m (No. 225), 16 atoms in the conventional cell
Cell: a = 6.881 Å
Li ×4 at 0.0000 0.5000 0.0000
Ho ×8 at 0.7500 0.2500 0.7500
Rh ×4 at 0.0000 0.5000 0.5000
Volume 81.4 Å³ per formula unit, formation energy -180 kJ/mol